Crystal structures (computed, ±3 kJ/mol per atom)

### AgSrO2
Space group C2/m (No. 12), 16 atoms in the conventional cell
Cell: a = 7.134 Å, b = 9.544 Å, c = 3.567 Å, β = 90.82 °
Sr ×4 at 0.2500 0.7500 0.0000
Ag ×2 at 0.0000 0.0000 0.5000
Ag ×2 at 0.5000 0.0000 0.5000
O ×4 at 0.5000 0.2131 0.5000
O ×4 at 0.2532 0.0000 0.2077
Volume 60.7 Å³ per formula unit, formation energy −638 kJ/mol

### AgSrO3
Space group Pm-3m (No. 221), 5 atoms in the conventional cell
Cell: a = 4.011 Å
Sr ×1 at 0.0000 0.0000 0.0000
Ag ×1 at 0.5000 0.5000 0.5000
O ×3 at 0.5000 0.5000 0.0000
Volume 64.5 Å³ per formula unit, formation energy −528 kJ/mol


Crystal structures (±0.03 eV per atom)

### AgTaO3
Space group R-3c (No. 167), 30 atoms in the conventional cell
Cell: a = 5.502 Å, c = 13.687 Å
Ta ×6 at 0.3333 0.6667 0.6667; neighbours 6 O at 1.98 Å
Ag ×6 at 0.0000 0.0000 0.7500; neighbours 3 O at 2.43 Å
O ×18 at 0.8920 0.6667 0.9167; neighbours 2 Ta at 1.98 Å, 1 Ag at 2.43 Å
Volume 59.8 Å³ per formula unit, formation energy -11.23 eV per formula unit

### Ag2Ta4O11
Space group R-3c (No. 167), 102 atoms in the conventional cell
Cell: a = 6.183 Å, c = 36.867 Å
Ta ×18 at 0.0000 0.6336 0.2500; neighbours 7 O at 1.96–2.36 Å
Ta ×6 at 0.3333 0.6667 0.1667; neighbours 6 O at 1.98 Å
Ag ×12 at 0.0000 0.0000 0.1716; neighbours 6 O at 2.56–2.63 Å
O ×36 at 0.4223 0.3652 0.3024; neighbours 2 Ta at 1.96–1.98 Å, 2 Ag at 2.56–2.63 Å
O ×18 at 0.0000 0.2514 0.2500; neighbours 3 Ta at 2.01–2.36 Å
O ×12 at 0.0000 0.0000 0.0937; neighbours 3 Ta at 2.00 Å
Volume 203.4 Å³ per formula unit, formation energy -44.17 eV per formula unit

### Ag2TbTa5O15
Space group P2 (No. 3), 46 atoms in the conventional cell
Cell: a = 12.424 Å, b = 3.889 Å, c = 12.430 Å, β = 90.20 °
Tb ×1 at 0.0000 0.4843 0.0000; neighbours 12 O at 2.42–2.91 Å
Tb ×1 at 0.5000 0.4841 0.5000; neighbours 12 O at 2.42–2.91 Å
Ta ×1 at 0.5000 0.0457 0.0000; neighbours 6 O at 1.86–2.03 Å
Ta ×1 at 0.0000 0.9415 0.5000; neighbours 6 O at 1.83–2.06 Å
Ta ×2 at 0.2102 0.9963 0.0780; neighbours 6 O at 1.92–2.01 Å
Ta ×2 at 0.0789 0.0003 0.7888; neighbours 6 O at 1.89–2.03 Å
Ta ×2 at 0.7114 0.0008 0.4213; neighbours 6 O at 1.89–2.03 Å
Ta ×2 at 0.5781 0.9969 0.7101; neighbours 6 O at 1.92–2.01 Å
Ag ×2 at 0.6618 0.5250 0.1680; neighbours 2 O at 2.70–2.72 Å
Ag ×2 at 0.1654 0.3617 0.3330; neighbours 3 O at 2.45–2.53 Å
O ×2 at 0.1899 0.5081 0.0700; neighbours 2 Ta at 1.92–2.01 Å, 1 Tb at 2.51 Å
O ×2 at 0.0840 0.5071 0.8131; neighbours 2 Ta at 1.94–1.99 Å, 1 Tb at 2.55 Å
O ×2 at 0.6871 0.5075 0.4167; neighbours 2 Ta at 1.94–1.99 Å, 1 Tb at 2.55 Å
O ×2 at 0.5693 0.5086 0.6903; neighbours 2 Ta at 1.92–2.01 Å, 1 Tb at 2.52 Å
O ×2 at 0.2257 0.0119 0.7252; neighbours 2 Ta at 1.99 Å, 1 Ag at 2.70 Å
O ×2 at 0.7180 0.0122 0.7818; neighbours 2 Ta at 1.95 Å, 1 Ag at 2.45 Å
O ×1 at 0.5000 0.5244 0.0000; neighbours 2 Ta at 1.86–2.03 Å
O ×1 at 0.0000 0.4722 0.5000; neighbours 2 Ta at 1.83–2.06 Å
O ×2 at 0.0664 0.0281 0.1471; neighbours 2 Ta at 1.98 Å, 2 Tb at 2.68–2.91 Å
O ×2 at 0.1127 0.0055 0.9486; neighbours 2 Ta at 2.01–2.03 Å, 2 Tb at 2.42–2.55 Å
O ×2 at 0.5518 0.0060 0.3871; neighbours 2 Ta at 2.01 Å, 2 Tb at 2.42–2.55 Å
O ×2 at 0.6466 0.0288 0.5666; neighbours 2 Ta at 1.98 Å, 2 Tb at 2.67–2.91 Å
O ×2 at 0.3400 0.0155 0.9952; neighbours 2 Ta at 1.92–1.99 Å
O ×2 at 0.0019 0.9933 0.6572; neighbours 2 Ta at 1.89–1.96 Å, 1 Ag at 2.53 Å
O ×2 at 0.8426 0.9939 0.4991; neighbours 2 Ta at 1.89–1.97 Å, 1 Ag at 2.53 Å
O ×2 at 0.4943 0.0164 0.8399; neighbours 2 Ta at 1.92–1.99 Å, 1 Ag at 2.72 Å
Volume 300.3 Å³ per formula unit, formation energy -64.27 eV per formula unit